CoW2O8 polymorphs (computed, ±1.7 kcal/mol)

a) P2/c, 125.4 Å³ per formula unit, relative energy 7.1 kcal/mol; a = 4.812 Å, b = 5.773 Å, c = 10.030 Å, β = 115.8 °
   Co (0.000, 0.329, 0.750): 6 O at 1.74–2.05 Å
   W (0.227, 0.176, 0.481): 6 O at 1.75–2.24 Å
   O (0.797, 0.337, 0.858): 1 Co at 1.74 Å, 1 W at 1.91 Å
   O (0.316, 0.899, 0.390): 2 W at 1.98–2.05 Å, 1 Co at 2.04 Å
   O (0.267, 0.592, 0.879): 1 W at 1.75 Å, 1 Co at 2.05 Å
   O (0.828, 0.883, 0.886): 2 W at 1.77–2.24 Å

b) P-1, 118.6 Å³ per formula unit, relative energy 0.0 kcal/mol; a = 4.824 Å, b = 5.347 Å, c = 5.604 Å, α = 68.5 °, β = 88.9 °, γ = 63.6 °
   Co (0.500, 0.000, 0.000): 6 O at 1.84–1.90 Å
   W (0.753, 0.526, 0.681): 6 O at 1.77–2.18 Å
   O (0.955, 0.735, 0.533): 2 W at 1.77–2.18 Å
   O (0.477, 0.719, 0.315): 1 Co at 1.90 Å, 2 W at 2.05–2.09 Å
   O (0.493, 0.762, 0.830): 1 W at 1.79 Å, 1 Co at 1.86 Å
   O (0.068, 0.222, 0.944): 1 W at 1.81 Å, 1 Co at 1.84 Å

---

Mg6WCo polymorphs (±1.2 kcal/mol)

A) Amm2, 147.3 Å³ per formula unit, energy above the lowest 0.0 kcal/mol
   Mg: 2 Co at 2.73–3.39 Å, 8 Mg at 2.78–3.09 Å, 2 W at 2.97 Å
   Mg: 10 Mg at 2.88–3.09 Å, 2 Co at 2.93 Å
   Mg: 8 Mg at 2.85–3.10 Å, 2 W at 2.88–3.25 Å, 2 Co at 3.04 Å
   Mg: 10 Mg at 2.88–3.10 Å, 2 W at 2.93 Å
   Co: 2 W at 2.63 Å, 10 Mg at 2.73–3.39 Å
   W: 2 Co at 2.63 Å, 10 Mg at 2.88–3.25 Å

B) Pm, 148.5 Å³ per formula unit, energy above the lowest 1.5 kcal/mol
   Mg: 9 Mg at 2.91–3.21 Å, 2 W at 2.92–2.98 Å, 1 Co at 3.03 Å
   Mg: 2 Co at 2.76–3.14 Å, 9 Mg at 2.86–3.24 Å, 2 W at 3.01–3.68 Å
   Mg: 9 Mg at 2.85–3.45 Å, 2 Co at 2.93 Å, 2 W at 3.06 Å
   Mg: 2 Co at 2.73 Å, 9 Mg at 2.75–3.45 Å, 2 W at 2.99 Å
   Mg: 8 Mg at 2.75–3.21 Å, 2 W at 2.86 Å, 2 Co at 2.94 Å
   Mg: 8 Mg at 2.79–3.02 Å, 2 W at 3.08 Å
   Co: 1 W at 2.42 Å, 9 Mg at 2.73–3.14 Å
   W: 1 Co at 2.42 Å, 12 Mg at 2.86–3.68 Å

---

Mg2CoWO6 polymorphs (±1.5 kcal/mol)

a) R3, 104.7 Å³ per formula unit, relative energy 0.0 kcal/mol
   Mg: 6 O at 2.07–2.12 Å
   Mg: 6 O at 1.99–2.19 Å
   Co: 6 O at 2.00–2.25 Å
   W: 6 O at 1.86–1.99 Å
   O: 2 Mg at 1.99–2.12 Å, 1 W at 1.99 Å, 1 Co at 2.00 Å
   O: 1 W at 1.86 Å, 2 Mg at 2.07–2.19 Å, 1 Co at 2.25 Å

b) P2_1/c, 101.7 Å³ per formula unit, relative energy 9.2 kcal/mol
   Mg: 6 O at 2.04–2.45 Å
   Co: 6 O at 1.99–2.17 Å
   W: 6 O at 1.90–1.94 Å
   O: 1 W at 1.91 Å, 2 Mg at 2.06–2.41 Å, 1 Co at 2.11 Å
   O: 1 W at 1.90 Å, 1 Co at 1.99 Å, 2 Mg at 2.04–2.45 Å
   O: 1 W at 1.94 Å, 2 Mg at 2.04–2.07 Å, 1 Co at 2.17 Å

---

Crystal structures (±3 kJ/mol per atom)

### MgCrWO6
Space group P1 (No. 1), 9 atoms in the conventional cell
Cell: a = 5.010 Å, b = 5.048 Å, c = 5.241 Å, α = 116.85 °, β = 90.93 °, γ = 118.34 °
Mg ×1 at 0.2379 0.4490 0.6575; neighbours 6 O at 1.99–2.17 Å
Cr ×1 at 0.5355 0.0086 0.5277; neighbours 6 O at 1.70–2.19 Å
W ×1 at 0.0099 0.9998 0.0216; neighbours 6 O at 1.78–2.25 Å
O ×1 at 0.2883 0.9180 0.8092; neighbours 1 W at 1.88 Å, 1 Mg at 2.01 Å, 1 Cr at 2.01 Å
O ×1 at 0.8178 0.1592 0.3112; neighbours 1 W at 1.89 Å, 1 Cr at 1.92 Å, 1 Mg at 2.10 Å
O ×1 at 0.9238 0.1821 0.8108; neighbours 1 W at 1.88 Å, 1 Cr at 1.97 Å, 1 Mg at 1.99 Å
O ×1 at 0.6736 0.5576 0.8125; neighbours 1 W at 1.78 Å, 1 Mg at 2.03 Å, 1 Cr at 2.19 Å
O ×1 at 0.3993 0.5719 0.3200; neighbours 1 Cr at 1.70 Å, 1 Mg at 2.17 Å, 1 W at 2.25 Å
O ×1 at 0.2203 0.0005 0.3331; neighbours 1 Cr at 1.84 Å, 1 W at 1.93 Å, 1 Mg at 2.09 Å
Volume 99.5 Å³ per formula unit, formation energy -1960 kJ/mol

### Mg2CrWO6
Space group P2_1/c (No. 14), 20 atoms in the conventional cell
Cell: a = 5.075 Å, b = 5.265 Å, c = 8.996 Å, β = 124.12 °
Mg ×4 at 0.2505 0.5507 0.7526; neighbours 7 O at 2.02–2.58 Å
Cr ×2 at 0.5000 0.5000 0.5000; neighbours 6 O at 1.97–2.01 Å
W ×2 at 0.0000 0.5000 0.0000; neighbours 6 O at 1.92–2.00 Å
O ×4 at 0.1065 0.8166 0.9283; neighbours 1 W at 1.97 Å, 1 Cr at 1.97 Å, 2 Mg at 2.04–2.51 Å
O ×4 at 0.7434 0.6794 0.0603; neighbours 1 W at 1.92 Å, 1 Cr at 1.98 Å, 3 Mg at 2.06–2.58 Å
O ×4 at 0.3749 0.9268 0.7496; neighbours 1 W at 2.00 Å, 1 Cr at 2.01 Å, 2 Mg at 2.02–2.08 Å
Volume 99.5 Å³ per formula unit, formation energy -2426 kJ/mol

### MgCr4W2O12
Space group P-4 (No. 81), 19 atoms in the conventional cell
Cell: a = 4.741 Å, c = 8.576 Å
Mg ×1 at 0.5000 0.5000 0.5000; neighbours 4 O at 1.88 Å
Cr ×2 at 0.5000 0.0000 0.0737; neighbours 6 O at 1.93–2.07 Å, 1 W at 2.60 Å
Cr ×2 at 0.0000 0.5000 0.5923; neighbours 6 O at 1.95–2.03 Å
W ×2 at 0.5000 0.0000 0.7702; neighbours 6 O at 1.90–2.06 Å, 1 Cr at 2.60 Å
O ×4 at 0.7822 0.2970 0.7491; neighbours 2 Cr at 1.95–2.07 Å, 1 W at 1.95 Å
O ×4 at 0.1945 0.6990 0.4139; neighbours 1 Mg at 1.88 Å, 2 Cr at 2.02 Å, 1 W at 2.06 Å
O ×4 at 0.2072 0.7124 0.0805; neighbours 1 W at 1.90 Å, 2 Cr at 1.93–1.95 Å
Volume 192.7 Å³ per formula unit, formation energy -4034 kJ/mol

---

Mg2CrWO6 polymorphs (±1.5 kcal/mol)

a) R3, 102.1 Å³ per formula unit, energy above the lowest 0.0 kcal/mol
   Mg: 6 O at 2.01–2.20 Å
   Mg: 6 O at 2.02–2.17 Å
   Cr: 6 O at 1.97–2.03 Å
   W: 6 O at 1.93–2.00 Å
   O: 1 W at 1.93 Å, 2 Mg at 2.02–2.20 Å, 1 Cr at 2.03 Å
   O: 1 Cr at 1.97 Å, 1 W at 2.00 Å, 2 Mg at 2.01–2.17 Å

b) P2_1/c, 99.5 Å³ per formula unit, energy above the lowest 4.6 kcal/mol
   Mg: 7 O at 2.02–2.58 Å
   Cr: 6 O at 1.97–2.01 Å
   W: 6 O at 1.92–2.00 Å
   O: 1 W at 1.97 Å, 1 Cr at 1.97 Å, 2 Mg at 2.04–2.51 Å
   O: 1 W at 1.92 Å, 1 Cr at 1.98 Å, 3 Mg at 2.06–2.58 Å
   O: 1 W at 2.00 Å, 1 Cr at 2.01 Å, 2 Mg at 2.02–2.08 Å

---

Crystal structure (±0.05 eV per atom)

Cr3W20C6
Space group Fm-3m (No. 225), 116 atoms in the conventional cell
Cell: a = 11.516 Å
Cr ×4 at 0.5000 0.0000 0.0000; neighbours 12 W at 2.74 Å
Cr ×8 at 0.7500 0.7500 0.2500; neighbours 16 W at 2.62–3.17 Å
W ×48 at 0.6683 0.1683 0.0000; neighbours 2 C at 2.32 Å, 11 W at 2.66–3.88 Å, 3 Cr at 2.74–3.17 Å
W ×32 at 0.8811 0.8811 0.1189; neighbours 3 C at 2.27 Å, 1 Cr at 2.62 Å, 12 W at 2.74–3.87 Å
C ×24 at 0.0000 0.0000 0.2210; neighbours 8 W at 2.27–2.32 Å
Volume 381.8 Å³ per formula unit, formation energy 5.09 eV per formula unit

---

Ca2CrWO6 polymorphs (±7 meV/atom)

1) C2/m, 112.4 Å³ per formula unit, energy above the lowest 15 meV/atom; a = 9.349 Å, b = 5.422 Å, c = 5.449 Å, β = 125.5 °
   Ca (0.751, 0.500, 0.763): 12 O at 2.33–3.12 Å
   Cr (0.000, 0.000, 0.000): 6 O at 1.96 Å
   W (0.000, 0.500, 0.500): 6 O at 1.95 Å
   O (0.248, 0.500, 0.663): 1 W at 1.95 Å, 1 Cr at 1.97 Å, 4 Ca at 2.33–3.12 Å
   O (0.046, 0.250, 0.795): 1 W at 1.95 Å, 1 Cr at 1.96 Å, 4 Ca at 2.43–3.00 Å
2) P2_1/c, 111.9 Å³ per formula unit, energy above the lowest 0 meV/atom; a = 5.356 Å, b = 5.474 Å, c = 9.313 Å, β = 125.0 °
   Ca (0.739, 0.954, 0.249): 10 O at 2.34–3.14 Å
   Cr (0.500, 0.000, 0.500): 6 O at 1.97 Å
   W (0.000, 0.000, 0.000): 6 O at 1.95 Å
   O (0.246, 0.710, 0.042): 1 W at 1.96 Å, 1 Cr at 1.98 Å, 3 Ca at 2.36–2.67 Å
   O (0.667, 0.794, 0.960): 1 W at 1.96 Å, 1 Cr at 1.98 Å, 3 Ca at 2.36–2.64 Å
   O (0.831, 0.520, 0.252): 1 W at 1.95 Å, 1 Cr at 1.97 Å, 4 Ca at 2.34–3.14 Å

---

Crystal structure (±3 kJ/mol per atom)

LiCu2Cr2W4O16
Space group C2 (No. 5), 50 atoms in the conventional cell
Cell: a = 9.489 Å, b = 11.645 Å, c = 4.856 Å, β = 90.97 °
Li ×2 at 0.5000 0.4516 0.0000; neighbours 6 O at 1.96–2.02 Å
Cr ×2 at 0.5000 0.6762 0.0000; neighbours 6 O at 1.95–2.02 Å
Cr ×2 at 0.5000 0.3240 0.5000; neighbours 6 O at 2.02–2.13 Å
Cu ×2 at 0.5000 0.1516 0.0000; neighbours 4 O at 2.10–2.14 Å
Cu ×2 at 0.5000 0.8523 0.5000; neighbours 6 O at 2.08–2.46 Å
W ×4 at 0.7362 0.9088 0.9862; neighbours 6 O at 1.79–2.34 Å
W ×4 at 0.2446 0.0896 0.5076; neighbours 6 O at 1.78–2.18 Å
O ×4 at 0.6208 0.6801 0.3287; neighbours 1 W at 1.79 Å, 1 Cr at 1.95 Å, 1 Cu at 2.46 Å
O ×4 at 0.3765 0.3285 0.1580; neighbours 1 W at 1.82 Å, 1 Li at 2.01 Å, 1 Cr at 2.02 Å
O ×4 at 0.1300 0.0598 0.8282; neighbours 2 W at 1.95–2.34 Å, 1 Li at 1.96 Å, 1 Cr at 2.02 Å
O ×4 at 0.8601 0.9419 0.6822; neighbours 2 W at 1.94–2.18 Å, 1 Li at 2.02 Å, 1 Cr at 2.11 Å
O ×4 at 0.6175 0.8022 0.8513; neighbours 1 W at 1.79 Å, 1 Cr at 1.99 Å, 1 Cu at 2.10 Å
O ×4 at 0.3703 0.1885 0.6464; neighbours 1 W at 1.78 Å, 1 Cr at 2.13 Å, 1 Cu at 2.14 Å
O ×4 at 0.3542 0.0460 0.1981; neighbours 2 W at 1.91–2.02 Å, 1 Cu at 2.10 Å
O ×4 at 0.6457 0.9545 0.3010; neighbours 2 W at 1.84–2.10 Å, 1 Cu at 2.08 Å
Volume 268.2 Å³ per formula unit, formation energy -4840 kJ/mol

---

Zn2CrWO6 polymorphs (±7 meV/atom)

a) R3, 103.0 Å³ per formula unit, energy above the lowest 0 meV/atom
   Zn: 3 O at 1.95 Å
   Zn: 6 O at 1.99–2.30 Å
   Cr: 6 O at 1.98–2.00 Å
   W: 6 O at 1.93–2.00 Å
   O: 2 Zn at 1.95–2.30 Å, 1 Cr at 1.98 Å, 1 W at 2.00 Å
   O: 1 W at 1.93 Å, 1 Zn at 1.99 Å, 1 Cr at 2.00 Å

b) P2_1/c, 100.2 Å³ per formula unit, energy above the lowest 9 meV/atom
   Zn: 4 O at 2.00–2.08 Å
   Cr: 6 O at 1.98–2.01 Å
   W: 6 O at 1.93–2.02 Å
   O: 1 W at 1.96 Å, 1 Cr at 1.98 Å, 1 Zn at 2.00 Å
   O: 1 W at 1.93 Å, 1 Cr at 1.98 Å, 1 Zn at 2.03 Å
   O: 1 Cr at 2.01 Å, 1 W at 2.02 Å, 2 Zn at 2.02–2.08 Å

---

Li4CrW3O12 polymorphs (±3 kcal/mol)

a) P2, 208.0 Å³ per formula unit, relative energy 7.4 kcal/mol
   Li: 4 to 6 O at 1.87–2.35 Å
   Cr: 6 O at 1.94–2.02 Å
   W: 6 O at 1.82–2.11 Å
   O: 1 to 2 W at 1.82–2.11 Å, 0 to 1 Cr at 1.94–2.02 Å, 1 to 2 Li at 1.87–2.35 Å

b) P1, 198.6 Å³ per formula unit, relative energy 0.0 kcal/mol
   Li: 6 O at 1.93–2.48 Å
   Cr: 6 O at 1.96–2.01 Å
   W: 6 O at 1.81–2.12 Å
   O: 1 to 2 W at 1.81–2.12 Å, 1 to 3 Li at 1.93–2.48 Å, 0 to 1 Cr at 1.96–2.01 Å